Crystal structure (calculated, from a machine-learned potential, ±0.05 eV per atom)

### Zr2RuRh
Space group P4/mmm (No. 123), 4 atoms in the conventional cell
Cell: a = 4.585 Å, c = 3.268 Å
Zr ×2 at 0.5000 0.0000 0.5000; neighbours 4 Rh at 2.82 Å, 4 Ru at 2.82 Å, 6 Zr at 3.24–3.27 Å
Ru ×1 at 0.0000 0.0000 0.0000; neighbours 8 Zr at 2.82 Å, 4 Rh at 3.24 Å, 2 Ru at 3.27 Å
Rh ×1 at 0.5000 0.5000 0.0000; neighbours 8 Zr at 2.82 Å, 4 Ru at 3.24 Å, 2 Rh at 3.27 Å
Volume 68.7 Å³ per formula unit, formation energy -2.91 eV per formula unit

---

Crystal structures

CdGa2Te4
Space group I-4 (No. 82), 14 atoms in the conventional cell
Cell: a = 6.114 Å, c = 11.712 Å
Cd ×2 at 0.5000 0.0000 0.2500
Ga ×2 at 0.0000 0.0000 0.5000
Ga ×2 at 0.0000 0.5000 0.2500
Te ×8 at 0.2777 0.2512 0.6108
Volume 218.9 Å³ per formula unit, formation energy -3.27 eV per formula unit
Same arrangement of atoms: Hg2SnSe4, ZnAl2Se4, HgGa2S4, HgAl2S4

OsC
Space group P2_13 (No. 198), 8 atoms in the conventional cell
Cell: a = 4.405 Å
Os ×4 at 0.6730 0.1730 0.3270
C ×4 at 0.9392 0.4392 0.0608
Volume 21.4 Å³ per formula unit, formation energy 1.67 eV per formula unit

Na6Cr2C4PO16
Space group C2/c (No. 15), 116 atoms in the conventional cell
Cell: a = 13.687 Å, b = 13.486 Å, c = 9.584 Å, β = 133.30 °
Na ×8 at 0.7367 0.1794 0.8227
Na ×4 at 0.5000 0.9135 0.7500
Na ×8 at 0.3401 0.0621 0.3544
Na ×4 at 0.5000 0.3344 0.7500
Cr ×4 at 0.5000 0.5000 0.0000
Cr ×4 at 0.7500 0.2500 0.5000
P ×4 at 0.5000 0.8743 0.2500
C ×8 at 0.4955 0.7164 0.9224
C ×8 at 0.8190 0.9763 0.0785
O ×8 at 0.9465 0.1406 0.9397
O ×8 at 0.4131 0.7783 0.7875
O ×8 at 0.1219 0.2293 0.0407
O ×8 at 0.3819 0.8080 0.0866
O ×8 at 0.7304 0.9187 0.0383
O ×8 at 0.8419 0.9819 0.9685
O ×8 at 0.5466 0.9398 0.1731
O ×8 at 0.8847 0.0348 0.2262
Volume 321.9 Å³ per formula unit, formation energy -58.81 eV per formula unit

MnNb3P6O24
Space group P1 (No. 1), 34 atoms in the conventional cell
Cell: a = 8.525 Å, b = 8.559 Å, c = 8.812 Å, α = 61.25 °, β = 89.86 °, γ = 60.51 °
Mn ×1 at 0.1450 0.7117 0.4311
Nb ×1 at 0.8582 0.2826 0.5739
Nb ×1 at 0.6403 0.7173 0.9243
Nb ×1 at 0.3603 0.2762 0.0829
P ×1 at 0.5282 0.2169 0.7486
P ×1 at 0.2510 0.7796 0.7411
P ×1 at 0.9704 0.5079 0.7437
P ×1 at 0.0324 0.5068 0.2528
P ×1 at 0.7534 0.2149 0.2503
P ×1 at 0.4634 0.7775 0.2571
O ×1 at 0.5034 0.7941 0.0815
O ×1 at 0.8726 0.6237 0.0820
O ×1 at 0.6971 0.2402 0.7205
O ×1 at 0.6936 0.4320 0.0789
O ×1 at 0.5970 0.9965 0.7816
O ×1 at 0.3539 0.3856 0.5921
O ×1 at 0.0637 0.9776 0.7117
O ×1 at 0.4082 0.8108 0.7735
O ×1 at 0.7847 0.6305 0.7773
O ×1 at 0.0073 0.3457 0.4131
O ×1 at 0.0342 0.6652 0.2794
O ×1 at 0.7528 0.2391 0.4130
O ×1 at 0.2528 0.7647 0.5786
O ×1 at 0.9587 0.3511 0.7122
O ×1 at 0.9894 0.6683 0.5852
O ×1 at 0.2177 0.3675 0.2265
O ×1 at 0.5862 0.1933 0.2289
O ×1 at 0.9352 0.0387 0.2691
O ×1 at 0.6474 0.5944 0.4158
O ×1 at 0.4146 0.9900 0.2325
O ×1 at 0.2876 0.5790 0.9149
O ×1 at 0.3029 0.7506 0.2797
O ×1 at 0.1325 0.3673 0.9196
O ×1 at 0.5038 0.2026 0.9266
Volume 467.0 Å³ per formula unit, formation energy -88.08 eV per formula unit

MgH12I8O6
Space group P-1 (No. 2), 27 atoms in the conventional cell
Cell: a = 7.553 Å, b = 8.802 Å, c = 9.356 Å, α = 63.80 °, β = 68.92 °, γ = 78.17 °
Mg ×1 at 0.0000 0.0000 0.0000
H ×2 at 0.9237 0.6827 0.2356
H ×2 at 0.8077 0.8040 0.3218
H ×2 at 0.1438 0.7704 0.8591
H ×2 at 0.2853 0.7684 0.9469
H ×2 at 0.2837 0.1092 0.0370
H ×2 at 0.2173 0.9455 0.1992
I ×2 at 0.0298 0.3624 0.2555
I ×2 at 0.7345 0.3676 0.5687
I ×2 at 0.4666 0.3837 0.8718
I ×2 at 0.6347 0.8954 0.5728
O ×2 at 0.8851 0.8002 0.2156
O ×2 at 0.1777 0.8309 0.9097
O ×2 at 0.2002 0.0163 0.0913
Volume 520.0 Å³ per formula unit, formation energy -25.43 eV per formula unit

Cs3AuO2
Space group P2_1/c (No. 14), 72 atoms in the conventional cell
Cell: a = 10.095 Å, b = 19.652 Å, c = 13.828 Å, β = 132.72 °
Cs ×4 at 0.2440 0.5955 0.2993
Cs ×4 at 0.5675 0.0627 0.3672
Cs ×4 at 0.4026 0.2675 0.1377
Cs ×4 at 0.0787 0.4105 0.0722
Cs ×4 at 0.9523 0.5900 0.4228
Cs ×4 at 0.7677 0.9294 0.0884
Cs ×4 at 0.3420 0.7558 0.4998
Cs ×4 at 0.8489 0.7510 0.2241
Cs ×4 at 0.2643 0.9137 0.2948
Au ×4 at 0.1013 0.7516 0.6148
Au ×4 at 0.7614 0.5785 0.0926
Au ×4 at 0.5561 0.4207 0.3609
O ×4 at 0.2650 0.6763 0.1416
O ×4 at 0.6045 0.8469 0.1673
O ×4 at 0.0619 0.3195 0.4119
O ×4 at 0.9349 0.9945 0.6370
O ×4 at 0.7179 0.4919 0.3846
O ×4 at 0.4149 0.1503 0.4533
Volume 168.0 Å³ per formula unit, formation energy -6.91 eV per formula unit